## Relaxed crystal structures (calculated, ±0.7 kcal/mol per atom)

LiCo3OF5
Space group P1 (No. 1), 10 atoms in the conventional cell
Cell: a = 5.150 Å, b = 5.179 Å, c = 5.449 Å, α = 117.09 °, β = 91.01 °, γ = 119.00 °
Li ×1 at 0.8885 0.7302 0.5655; neighbours 4 F at 1.93–2.14 Å, 1 O at 2.09 Å
Co ×1 at 0.6674 0.3006 0.9612; neighbours 1 O at 1.93 Å, 5 F at 2.04–2.20 Å
Co ×1 at 0.3362 0.6924 0.0675; neighbours 1 O at 1.90 Å, 5 F at 2.01–2.17 Å
Co ×1 at 0.1405 0.3047 0.4310; neighbours 1 O at 1.90 Å, 5 F at 2.02–2.18 Å
O ×1 at 0.0460 0.4920 0.2398; neighbours 3 Co at 1.90–1.93 Å, 1 Li at 2.09 Å
F ×1 at 0.2679 0.2061 0.7481; neighbours 1 Li at 1.98 Å, 3 Co at 2.06–2.18 Å
F ×1 at 0.4209 0.1708 0.2309; neighbours 3 Co at 2.01–2.09 Å
F ×1 at 0.5476 0.7927 0.7544; neighbours 3 Co at 2.07–2.17 Å, 1 Li at 2.14 Å
F ×1 at 0.9340 0.4969 0.7407; neighbours 1 Li at 1.93 Å, 3 Co at 2.04–2.16 Å
F ×1 at 0.7509 0.8136 0.2610; neighbours 3 Co at 2.02–2.20 Å, 1 Li at 2.09 Å
Volume 107.7 Å³ per formula unit, formation energy -505 kcal/mol

Li4Co2OF7
Space group Cc (No. 9), 56 atoms in the conventional cell
Cell: a = 10.143 Å, b = 5.924 Å, c = 10.075 Å, β = 110.56 °
Li ×4 at 0.7497 0.7549 0.5089; neighbours 4 F at 1.89–1.94 Å
Li ×4 at 0.8788 0.7484 0.8681; neighbours 3 F at 1.88 Å, 1 O at 1.94 Å
Li ×4 at 0.5583 0.7473 0.9380; neighbours 5 F at 1.98–2.04 Å, 1 O at 2.11 Å
Li ×4 at 0.3110 0.7447 0.6814; neighbours 6 F at 1.98–2.08 Å
Co ×4 at 0.5763 0.5210 0.6996; neighbours 1 O at 1.73 Å, 5 F at 1.99–2.07 Å
Co ×4 at 0.0646 0.5047 0.1912; neighbours 1 O at 1.96 Å, 5 F at 1.99–2.09 Å
O ×4 at 0.6743 0.2591 0.3000; neighbours 2 Co at 1.73–1.96 Å, 2 Li at 1.94–2.11 Å
F ×4 at 0.4366 0.2584 0.0666; neighbours 2 Li at 1.88–2.00 Å, 2 Co at 2.04–2.09 Å
F ×4 at 0.1854 0.2457 0.3065; neighbours 2 Li at 1.91–2.08 Å, 2 Co at 2.01–2.05 Å
F ×4 at 0.9537 0.2345 0.0772; neighbours 2 Li at 1.94–2.04 Å, 2 Co at 2.06 Å
F ×4 at 0.1799 0.0159 0.0661; neighbours 3 Li at 1.92–2.01 Å, 1 Co at 1.99 Å
F ×4 at 0.1770 0.5174 0.5644; neighbours 3 Li at 1.89–1.98 Å, 1 Co at 1.99 Å
F ×4 at 0.4403 0.5101 0.8023; neighbours 3 Li at 1.88–2.03 Å, 1 Co at 2.00 Å
F ×4 at 0.4390 0.0189 0.3046; neighbours 3 Li at 1.89–2.01 Å, 1 Co at 1.99 Å
Volume 141.7 Å³ per formula unit, formation energy -846 kcal/mol

LiCo7O7F
Space group P3m1 (No. 156), 16 atoms in the conventional cell
Cell: a = 3.249 Å, c = 20.544 Å
Li ×1 at 0.0000 0.0000 0.8405; neighbours 1 O at 1.85 Å, 3 F at 2.00 Å
Co ×1 at 0.0000 0.0000 0.3461; neighbours 4 O at 1.97–1.99 Å
Co ×1 at 0.0000 0.0000 0.0954; neighbours 4 O at 1.96–2.02 Å
Co ×1 at 0.0000 0.0000 0.5976; neighbours 4 O at 1.96–2.00 Å
Co ×1 at 0.3333 0.6667 0.2205; neighbours 4 O at 1.97–2.00 Å
Co ×1 at 0.3333 0.6667 0.7228; neighbours 4 O at 1.96–2.01 Å
Co ×1 at 0.3333 0.6667 0.4718; neighbours 4 O at 1.97–1.99 Å
Co ×1 at 0.3333 0.6667 0.9716; neighbours 3 O at 1.95 Å, 1 F at 2.01 Å
O ×1 at 0.0000 0.0000 0.9972; neighbours 4 Co at 1.95–2.02 Å
O ×1 at 0.0000 0.0000 0.2491; neighbours 4 Co at 1.97–1.99 Å
O ×1 at 0.0000 0.0000 0.7507; neighbours 1 Li at 1.85 Å, 3 Co at 1.96 Å
O ×1 at 0.0000 0.0000 0.5004; neighbours 4 Co at 1.97–2.00 Å
O ×1 at 0.3333 0.6667 0.3750; neighbours 4 Co at 1.97–1.99 Å
O ×1 at 0.3333 0.6667 0.1232; neighbours 4 Co at 1.96–2.00 Å
O ×1 at 0.3333 0.6667 0.6251; neighbours 4 Co at 1.96–2.01 Å
F ×1 at 0.3333 0.6667 0.8739; neighbours 3 Li at 2.00 Å, 1 Co at 2.01 Å
Volume 187.9 Å³ per formula unit, formation energy -523 kcal/mol

LiCoOF2
Space group P-1 (No. 2), 20 atoms in the conventional cell
Cell: a = 5.014 Å, b = 5.058 Å, c = 9.573 Å, α = 75.47 °, β = 74.83 °, γ = 60.70 °
Li ×2 at 0.1763 0.1818 0.9632; neighbours 4 F at 1.95–2.17 Å, 2 O at 2.05–2.22 Å
Li ×2 at 0.6899 0.6863 0.4607; neighbours 4 F at 1.91–2.32 Å, 2 O at 2.06–2.12 Å
Co ×2 at 0.9320 0.8782 0.7248; neighbours 2 O at 1.74–1.97 Å, 4 F at 1.97–2.14 Å
Co ×2 at 0.4360 0.4394 0.2247; neighbours 2 O at 1.74–1.97 Å, 4 F at 1.97–2.14 Å
O ×2 at 0.8987 0.6337 0.6383; neighbours 2 Co at 1.74–1.97 Å, 2 Li at 2.06–2.12 Å
O ×2 at 0.2060 0.5787 0.8653; neighbours 2 Co at 1.74–1.97 Å, 2 Li at 2.05–2.22 Å
F ×2 at 0.4332 0.1334 0.1210; neighbours 2 Li at 1.95–2.13 Å, 2 Co at 2.04 Å
F ×2 at 0.6987 0.0670 0.3763; neighbours 2 Li at 1.91–2.19 Å, 2 Co at 1.97–2.14 Å
F ×2 at 0.8737 0.1752 0.8670; neighbours 2 Co at 1.97–2.14 Å, 2 Li at 1.99–2.17 Å
F ×2 at 0.3651 0.7085 0.3703; neighbours 2 Li at 1.98–2.32 Å, 2 Co at 2.03 Å
Volume 50.5 Å³ per formula unit, formation energy -245 kcal/mol

Li2CoPO4F
Space group Pbcn (No. 60), 72 atoms in the conventional cell
Cell: a = 5.038 Å, b = 12.766 Å, c = 11.219 Å
Li ×8 at 0.2164 0.7570 0.6751; neighbours 4 O at 2.05–2.14 Å, 2 F at 2.13–2.29 Å
Li ×8 at 0.2268 0.3671 0.8898; neighbours 3 O at 1.92–2.36 Å, 2 F at 1.94–2.13 Å
Co ×8 at 0.2211 0.5098 0.1680; neighbours 4 O at 2.02–2.15 Å, 2 F at 2.04–2.19 Å
P ×8 at 0.2088 0.8726 0.4129; neighbours 4 O at 1.51–1.55 Å
O ×8 at 0.0968 0.8794 0.1027; neighbours 1 P at 1.55 Å, 1 Co at 2.04 Å, 1 Li at 2.14 Å
O ×8 at 0.1692 0.5287 0.8532; neighbours 1 P at 1.55 Å, 2 Co at 2.04–2.15 Å, 1 Li at 2.12 Å
O ×8 at 0.1775 0.7247 0.8552; neighbours 1 P at 1.51 Å, 3 Li at 1.92–2.07 Å
O ×8 at 0.2193 0.3743 0.5456; neighbours 1 P at 1.53 Å, 1 Co at 2.02 Å, 2 Li at 2.11–2.36 Å
F ×4 at 0.0000 0.9002 0.7500; neighbours 2 Co at 2.04 Å, 4 Li at 2.13–2.29 Å
F ×4 at 0.0000 0.3614 0.7500; neighbours 4 Li at 1.94–2.13 Å, 2 Co at 2.19 Å
Volume 90.2 Å³ per formula unit, formation energy -514 kcal/mol

LiCoPO4F
Space group Pc (No. 7), 64 atoms in the conventional cell
Cell: a = 5.097 Å, b = 13.376 Å, c = 11.104 Å, β = 90.29 °
Li ×2 at 0.1513 0.2807 0.2351; neighbours 2 F at 1.95–2.05 Å, 2 O at 1.96 Å
Li ×2 at 0.4158 0.2310 0.7144; neighbours 2 O at 1.82–1.94 Å, 2 F at 1.99–2.36 Å
Li ×2 at 0.8725 0.8542 0.1047; neighbours 3 O at 1.88–2.36 Å, 1 F at 1.93 Å
Li ×2 at 0.6336 0.7254 0.8221; neighbours 1 F at 1.85 Å, 3 O at 1.89–1.99 Å
Co ×2 at 0.2687 0.9846 0.1921; neighbours 4 O at 1.82–2.02 Å, 2 F at 1.96–2.03 Å
Co ×2 at 0.2583 0.5143 0.6486; neighbours 4 O at 1.81–2.06 Å, 2 F at 1.99–2.08 Å
Co ×2 at 0.6983 0.5156 0.8090; neighbours 4 O at 1.79–2.09 Å, 2 F at 1.94–2.08 Å
Co ×2 at 0.8362 0.9564 0.3622; neighbours 4 O at 1.80–2.36 Å, 2 F at 1.96 Å
P ×2 at 0.1829 0.3882 0.8889; neighbours 4 O at 1.47–1.57 Å
P ×2 at 0.3550 0.1064 0.4269; neighbours 4 O at 1.50–1.57 Å
P ×2 at 0.7530 0.1170 0.1243; neighbours 4 O at 1.49–1.57 Å
P ×2 at 0.7790 0.3753 0.5721; neighbours 4 O at 1.51–1.56 Å
O ×2 at 0.0700 0.3997 0.5996; neighbours 1 P at 1.55 Å, 1 Co at 1.89 Å
O ×2 at 0.1883 0.0231 0.3635; neighbours 1 P at 1.57 Å, 2 Co at 2.01 Å
O ×2 at 0.3256 0.2043 0.3632; neighbours 1 P at 1.50 Å, 2 Li at 1.89–1.96 Å
O ×2 at 0.2555 0.8878 0.0571; neighbours 1 P at 1.54 Å, 1 Co at 1.98 Å, 1 Li at 2.07 Å
O ×2 at 0.2365 0.3985 0.0244; neighbours 1 P at 1.53 Å, 1 Co at 1.81 Å
O ×2 at 0.2596 0.2897 0.8430; neighbours 1 P at 1.47 Å, 1 Li at 1.82 Å
O ×2 at 0.3271 0.5242 0.3256; neighbours 1 P at 1.55 Å, 2 Co at 1.97–2.06 Å
O ×2 at 0.4551 0.0905 0.1363; neighbours 1 P at 1.57 Å, 1 Co at 1.82 Å
O ×2 at 0.6456 0.9293 0.9267; neighbours 1 P at 1.56 Å, 1 Co at 1.95 Å
O ×2 at 0.6153 0.4569 0.6386; neighbours 1 P at 1.56 Å, 2 Co at 1.98–2.09 Å
O ×2 at 0.7087 0.2717 0.6142; neighbours 1 P at 1.51 Å, 2 Li at 1.88–1.94 Å
O ×2 at 0.7272 0.3835 0.4363; neighbours 1 P at 1.53 Å, 1 Co at 1.96 Å, 1 Li at 1.99 Å
O ×2 at 0.8105 0.1279 0.9877; neighbours 1 P at 1.55 Å, 1 Co at 1.80 Å
O ×2 at 0.8266 0.2082 0.1930; neighbours 1 P at 1.49 Å, 2 Li at 1.96–1.97 Å
O ×2 at 0.8984 0.0228 0.1677; neighbours 1 P at 1.54 Å, 2 Co at 1.97–2.36 Å, 1 Li at 2.36 Å
O ×2 at 0.8842 0.4130 0.8688; neighbours 1 P at 1.57 Å, 1 Co at 1.79 Å
F ×2 at 0.9738 0.4101 0.2292; neighbours 2 Co at 1.94–1.99 Å, 1 Li at 1.95 Å
F ×2 at 0.0492 0.8708 0.2578; neighbours 2 Li at 1.93–2.36 Å, 2 Co at 1.96–2.03 Å
F ×2 at 0.5536 0.9029 0.2593; neighbours 2 Co at 1.96 Å, 1 Li at 1.99 Å
F ×2 at 0.4743 0.3720 0.2288; neighbours 2 Li at 1.85–2.05 Å, 2 Co at 2.08 Å
Volume 94.6 Å³ per formula unit, formation energy -401 kcal/mol

Li3Co2P2O8F2
Space group Pca2_1 (No. 29), 68 atoms in the conventional cell
Cell: a = 12.880 Å, b = 5.040 Å, c = 11.081 Å
Li ×4 at 0.0060 0.0184 0.8233; neighbours 4 O at 1.96–2.15 Å, 2 F at 2.17–2.35 Å
Li ×4 at 0.9809 0.5706 0.1817; neighbours 3 O at 1.98–2.15 Å, 2 F at 2.09–2.11 Å
Li ×4 at 0.1158 0.5246 0.9008; neighbours 4 O at 1.92–2.47 Å, 2 F at 1.94–2.14 Å
Co ×4 at 0.7373 0.0350 0.8287; neighbours 2 F at 1.98–2.16 Å, 4 O at 2.02–2.10 Å
Co ×4 at 0.2689 0.5274 0.1673; neighbours 4 O at 1.85–2.10 Å, 2 F at 1.98–2.04 Å
P ×4 at 0.1266 0.0289 0.0906; neighbours 4 O at 1.49–1.58 Å
P ×4 at 0.8758 0.5547 0.9067; neighbours 4 O at 1.51–1.56 Å
O ×4 at 0.1301 0.1504 0.3757; neighbours 1 P at 1.53 Å, 1 Co at 2.02 Å, 1 Li at 2.03 Å
O ×4 at 0.7768 0.1093 0.6475; neighbours 1 P at 1.56 Å, 2 Co at 1.94–2.10 Å
O ×4 at 0.9698 0.0630 0.6529; neighbours 1 P at 1.49 Å, 2 Li at 1.96–1.98 Å
O ×4 at 0.6249 0.0432 0.9563; neighbours 1 P at 1.53 Å, 1 Co at 2.02 Å, 2 Li at 2.15–2.27 Å
O ×4 at 0.6469 0.6636 0.1030; neighbours 1 P at 1.58 Å, 1 Co at 1.98 Å, 1 Li at 2.47 Å
O ×4 at 0.2196 0.5802 0.3462; neighbours 1 P at 1.56 Å, 2 Co at 2.03–2.10 Å, 1 Li at 2.22 Å
O ×4 at 0.0250 0.5741 0.3649; neighbours 1 P at 1.51 Å, 3 Li at 1.92–2.14 Å
O ×4 at 0.1353 0.4841 0.5446; neighbours 1 P at 1.55 Å, 1 Co at 1.85 Å, 1 Li at 2.15 Å
F ×4 at 0.1528 0.2546 0.7576; neighbours 2 Co at 1.98 Å, 3 Li at 2.11–2.35 Å
F ×4 at 0.6138 0.2725 0.7521; neighbours 3 Li at 1.94–2.17 Å, 2 Co at 2.04–2.16 Å
Volume 179.8 Å³ per formula unit, formation energy -913 kcal/mol

Li2CoPO4F
Space group Pnma (No. 62), 72 atoms in the conventional cell
Cell: a = 10.385 Å, b = 6.350 Å, c = 10.798 Å
Li ×4 at 0.5262 0.2500 0.2272; neighbours 1 F at 1.84 Å, 4 O at 2.00–2.30 Å
Li ×4 at 0.7303 0.7500 0.4191; neighbours 1 F at 1.87 Å, 4 O at 2.04–2.13 Å
Li ×8 at 0.7390 0.0105 0.1665; neighbours 4 O at 1.99–2.15 Å
Co ×4 at 0.5000 0.5000 0.5000; neighbours 4 O at 2.02–2.08 Å, 2 F at 2.12 Å
Co ×4 at 0.5000 0.5000 0.0000; neighbours 4 O at 2.02–2.05 Å, 2 F at 2.13 Å
P ×4 at 0.5204 0.2500 0.7557; neighbours 4 O at 1.53 Å
P ×4 at 0.7444 0.2500 0.4208; neighbours 4 O at 1.52–1.54 Å
O ×4 at 0.5289 0.7500 0.3793; neighbours 1 P at 1.55 Å, 2 Co at 2.08 Å, 1 Li at 2.13 Å
O ×8 at 0.5368 0.5545 0.1807; neighbours 1 P at 1.54 Å, 2 Li at 2.00–2.14 Å, 1 Co at 2.02 Å
O ×4 at 0.6086 0.7500 0.9414; neighbours 1 P at 1.54 Å, 2 Co at 2.05 Å, 1 Li at 2.30 Å
O ×4 at 0.6680 0.2500 0.7575; neighbours 1 P at 1.53 Å, 3 Li at 2.04–2.15 Å
O ×8 at 0.6914 0.0517 0.4853; neighbours 1 P at 1.54 Å, 1 Co at 2.02 Å, 2 Li at 2.08–2.12 Å
O ×4 at 0.7152 0.2500 0.2828; neighbours 1 P at 1.52 Å, 3 Li at 1.99–2.05 Å
F ×4 at 0.5523 0.7500 0.6195; neighbours 1 Li at 1.84 Å, 2 Co at 2.12 Å
F ×4 at 0.6324 0.2500 0.0310; neighbours 1 Li at 1.87 Å, 2 Co at 2.13 Å
Volume 89.0 Å³ per formula unit, formation energy -521 kcal/mol